Relaxed crystal structures (calculated, ±0.05 eV per atom)

### CdH10P2N2O8
Space group P2_1/c (No. 14), 92 atoms in the conventional cell
Cell: a = 6.384 Å, b = 10.628 Å, c = 13.209 Å, β = 102.93 °
Cd ×4; neighbours 6 O at 2.21–2.37 Å
P ×4; neighbours 2 O at 1.50 Å, 2 N at 1.66 Å
P ×4; neighbours 2 O at 1.50 Å, 2 N at 1.65 Å
H ×4; neighbours 1 N at 1.03 Å
H ×4; neighbours 1 N at 1.02 Å
H ×4; neighbours 1 O at 0.98 Å
H ×4; neighbours 1 O at 0.98 Å
H ×4; neighbours 1 O at 0.98 Å
H ×4; neighbours 1 O at 0.98 Å
H ×4; neighbours 1 O at 0.98 Å
H ×4; neighbours 1 O at 0.98 Å
H ×4; neighbours 1 O at 0.97 Å
H ×4; neighbours 1 O at 0.97 Å
N ×4; neighbours 1 H at 1.03 Å, 2 P at 1.65 Å
N ×4; neighbours 1 H at 1.02 Å, 2 P at 1.66 Å
O ×4; neighbours 1 P at 1.50 Å, 1 Cd at 2.28 Å
O ×4; neighbours 1 P at 1.51 Å
O ×4; neighbours 1 P at 1.51 Å, 1 Cd at 2.23 Å
O ×4; neighbours 1 P at 1.50 Å, 1 Cd at 2.21 Å
O ×4; neighbours 2 H at 0.98 Å, 1 Cd at 2.36 Å
O ×4; neighbours 2 H at 0.98 Å, 1 Cd at 2.37 Å
O ×4; neighbours 2 H at 0.98 Å, 1 Cd at 2.25 Å
O ×4; neighbours 2 H at 0.97 Å
Volume 218.4 Å³ per formula unit, formation energy -29.65 eV per formula unit

### CdH10N4S2O8
Space group P-1 (No. 2), 25 atoms in the conventional cell
Cell: a = 5.475 Å, b = 5.859 Å, c = 7.317 Å, α = 92.26 °, β = 103.59 °, γ = 99.68 °
Cd ×1; neighbours 4 O at 2.29–2.31 Å, 2 N at 2.30 Å
H ×2; neighbours 1 N at 1.02 Å
H ×2; neighbours 1 N at 1.03 Å
H ×2; neighbours 1 N at 1.03 Å
H ×2; neighbours 1 N at 1.03 Å
H ×2; neighbours 1 N at 1.02 Å
S ×2; neighbours 4 O at 1.47 Å
N ×2; neighbours 2 H at 1.02 Å, 1 N at 1.44 Å, 1 Cd at 2.30 Å
N ×2; neighbours 3 H at 1.02 Å, 1 N at 1.44 Å
O ×2; neighbours 1 S at 1.47 Å, 1 Cd at 2.31 Å
O ×2; neighbours 1 S at 1.48 Å, 1 Cd at 2.29 Å
O ×2; neighbours 1 S at 1.47 Å
O ×2; neighbours 1 S at 1.48 Å
Volume 224.1 Å³ per formula unit, formation energy -22.17 eV per formula unit

### Cd3H18N2S4O21
Space group P2_1/c (No. 14), 192 atoms in the conventional cell
Cell: a = 19.472 Å, b = 9.943 Å, c = 9.947 Å, β = 103.88 °
Cd ×4; neighbours 6 O at 2.21–2.35 Å
Cd ×4; neighbours 6 O at 2.22–2.33 Å
Cd ×4; neighbours 6 O at 2.25–2.34 Å
H ×4; neighbours 1 N at 1.03 Å
H ×4; neighbours 1 N at 1.02 Å
H ×4; neighbours 1 N at 1.02 Å
H ×4; neighbours 1 N at 1.02 Å
H ×4; neighbours 1 N at 1.03 Å
H ×4; neighbours 1 N at 1.03 Å
H ×4; neighbours 1 N at 1.02 Å
H ×4; neighbours 1 N at 1.03 Å
H ×4; neighbours 1 O at 0.97 Å
H ×4; neighbours 1 O at 0.97 Å
H ×4; neighbours 1 O at 0.99 Å
H ×4; neighbours 1 O at 0.99 Å
H ×4; neighbours 1 O at 0.97 Å
H ×4; neighbours 1 O at 0.97 Å
H ×4; neighbours 1 O at 0.97 Å
H ×4; neighbours 1 O at 0.98 Å
H ×4; neighbours 1 O at 0.97 Å
H ×4; neighbours 1 O at 0.98 Å
S ×4; neighbours 4 O at 1.46–1.48 Å
S ×4; neighbours 4 O at 1.47 Å
S ×4; neighbours 4 O at 1.46–1.48 Å
S ×4; neighbours 4 O at 1.45–1.49 Å
N ×4; neighbours 4 H at 1.02 Å
N ×4; neighbours 4 H at 1.02 Å
O ×4; neighbours 1 S at 1.48 Å, 1 Cd at 2.22 Å
O ×4; neighbours 1 S at 1.48 Å, 1 Cd at 2.30 Å
O ×4; neighbours 1 S at 1.46 Å
O ×4; neighbours 1 S at 1.48 Å, 1 Cd at 2.21 Å
O ×4; neighbours 1 S at 1.47 Å, 1 Cd at 2.26 Å
O ×4; neighbours 1 S at 1.48 Å, 1 Cd at 2.22 Å
O ×4; neighbours 1 S at 1.48 Å, 1 Cd at 2.34 Å
O ×4; neighbours 1 S at 1.47 Å, 1 Cd at 2.29 Å
O ×4; neighbours 1 S at 1.48 Å, 1 Cd at 2.28 Å
O ×4; neighbours 1 S at 1.48 Å
O ×4; neighbours 1 S at 1.48 Å
O ×4; neighbours 1 S at 1.46 Å, 1 Cd at 2.30 Å
O ×4; neighbours 1 S at 1.49 Å, 1 Cd at 2.28 Å
O ×4; neighbours 1 S at 1.49 Å, 1 Cd at 2.30 Å
O ×4; neighbours 1 S at 1.48 Å, 1 Cd at 2.25 Å
O ×4; neighbours 1 S at 1.45 Å
O ×4; neighbours 2 H at 0.97 Å, 1 Cd at 2.24 Å
O ×4; neighbours 2 H at 0.99 Å, 2 Cd at 2.33–2.35 Å
O ×4; neighbours 2 H at 0.97 Å, 1 Cd at 2.29 Å
O ×4; neighbours 2 H at 0.97 Å, 1 Cd at 2.30 Å
O ×4; neighbours 2 H at 0.97 Å, 1 Cd at 2.30 Å
Volume 467.4 Å³ per formula unit, formation energy -60.39 eV per formula unit

### NaCdH8P3O10
Space group Pbca (No. 61), 184 atoms in the conventional cell
Cell: a = 9.203 Å, b = 15.013 Å, c = 14.929 Å
Na ×8; neighbours 6 O at 2.32–2.42 Å
Cd ×8; neighbours 6 O at 2.23–2.35 Å
P ×8; neighbours 1 H at 1.39 Å, 3 O at 1.50–1.57 Å
P ×8; neighbours 1 H at 1.39 Å, 3 O at 1.50–1.59 Å
P ×8; neighbours 1 H at 1.39 Å, 3 O at 1.49–1.57 Å
H ×8; neighbours 1 P at 1.39 Å
H ×8; neighbours 1 P at 1.39 Å
H ×8; neighbours 1 P at 1.39 Å
H ×8; neighbours 1 O at 1.00 Å
H ×8; neighbours 1 O at 1.00 Å
H ×8; neighbours 1 O at 0.99 Å
H ×8; neighbours 1 O at 0.97 Å
H ×8; neighbours 1 O at 0.97 Å
O ×8; neighbours 1 H at 1.00 Å, 1 P at 1.57 Å, 1 Na at 2.42 Å
O ×8; neighbours 1 P at 1.52 Å, 1 Cd at 2.32 Å
O ×8; neighbours 1 P at 1.50 Å, 1 Cd at 2.23 Å, 1 Na at 2.41 Å
O ×8; neighbours 1 H at 1.00 Å, 1 P at 1.59 Å
O ×8; neighbours 1 P at 1.50 Å, 1 Cd at 2.23 Å, 1 Na at 2.34 Å
O ×8; neighbours 1 P at 1.50 Å, 1 Cd at 2.26 Å, 1 Na at 2.34 Å
O ×8; neighbours 1 H at 0.99 Å, 1 P at 1.57 Å
O ×8; neighbours 1 P at 1.49 Å, 1 Na at 2.32 Å
O ×8; neighbours 1 P at 1.52 Å, 1 Cd at 2.27 Å
O ×8; neighbours 2 H at 0.97 Å, 1 Cd at 2.35 Å, 1 Na at 2.40 Å
Volume 257.8 Å³ per formula unit, formation energy -37.04 eV per formula unit

### Na2CdH4S2O10
Space group P2_1/c (No. 14), 38 atoms in the conventional cell
Cell: a = 5.839 Å, b = 12.928 Å, c = 5.540 Å, β = 106.44 °
Na ×4; neighbours 8 O at 2.33–2.78 Å
Cd ×2; neighbours 6 O at 2.24–2.32 Å
H ×4; neighbours 1 O at 0.98 Å
H ×4; neighbours 1 O at 0.98 Å
S ×4; neighbours 4 O at 1.46–1.49 Å
O ×4; neighbours 1 S at 1.46 Å, 1 Na at 2.54 Å
O ×4; neighbours 1 S at 1.49 Å, 1 Cd at 2.32 Å, 2 Na at 2.51–2.66 Å
O ×4; neighbours 1 S at 1.49 Å, 1 Cd at 2.27 Å, 2 Na at 2.44–2.78 Å
O ×4; neighbours 1 S at 1.47 Å, 2 Na at 2.45–2.70 Å
O ×4; neighbours 2 H at 0.98 Å, 1 Cd at 2.24 Å, 1 Na at 2.33 Å
Volume 200.6 Å³ per formula unit, formation energy -31.33 eV per formula unit

### CdH2O2
Space group Cm (No. 8), 20 atoms in the conventional cell
Cell: a = 6.539 Å, b = 10.176 Å, c = 3.395 Å, β = 120.15 °
Cd ×4; neighbours 6 O at 2.23–2.42 Å
H ×2; neighbours 1 O at 0.96 Å
H ×2; neighbours 1 O at 0.97 Å
H ×4; neighbours 1 O at 0.98 Å
O ×2; neighbours 1 H at 0.96 Å, 4 Cd at 2.36–2.42 Å
O ×2; neighbours 1 H at 0.97 Å, 2 Cd at 2.35 Å
O ×4; neighbours 1 H at 0.98 Å, 3 Cd at 2.23–2.26 Å
Volume 48.8 Å³ per formula unit, formation energy -6.11 eV per formula unit

### CdH4P2O4
Space group C2/c (No. 15), 44 atoms in the conventional cell
Cell: a = 15.101 Å, b = 5.471 Å, c = 6.438 Å, β = 102.71 °
Cd ×4; neighbours 6 O at 2.22–2.31 Å
P ×8; neighbours 2 H at 1.40 Å, 2 O at 1.50–1.52 Å
H ×8; neighbours 1 P at 1.40 Å
H ×8; neighbours 1 P at 1.40 Å
O ×8; neighbours 1 P at 1.50 Å, 1 Cd at 2.22 Å
O ×8; neighbours 1 P at 1.52 Å, 2 Cd at 2.30 Å
Volume 129.7 Å³ per formula unit, formation energy -13.62 eV per formula unit

### Cd2H2SO6
Space group P2_1/c (No. 14), 44 atoms in the conventional cell
Cell: a = 6.898 Å, b = 7.509 Å, c = 11.354 Å, β = 119.83 °
Cd ×4; neighbours 6 O at 2.19–2.44 Å
Cd ×4; neighbours 6 O at 2.21–2.43 Å
H ×4; neighbours 1 O at 0.97 Å
H ×4; neighbours 1 O at 0.97 Å
S ×4; neighbours 4 O at 1.47–1.48 Å
O ×4; neighbours 1 S at 1.47 Å, 1 Cd at 2.32 Å
O ×4; neighbours 1 H at 0.97 Å, 3 Cd at 2.21–2.24 Å
O ×4; neighbours 1 S at 1.47 Å, 1 Cd at 2.33 Å
O ×4; neighbours 1 H at 0.97 Å, 3 Cd at 2.19–2.26 Å
O ×4; neighbours 1 S at 1.48 Å, 2 Cd at 2.34–2.44 Å
O ×4; neighbours 1 S at 1.48 Å, 2 Cd at 2.35–2.43 Å
Volume 127.5 Å³ per formula unit, formation energy -16.33 eV per formula unit

* * *

CdH2S2O8
Space group P2_1/c (No. 14), 52 atoms in the conventional cell
Cell: a = 5.322 Å, b = 12.999 Å, c = 8.561 Å, β = 93.25 °
Cd ×4 at 0.7130 0.0474 0.2546; neighbours 6 O at 2.24–2.34 Å
H ×4 at 0.9413 0.7331 0.4333; neighbours 1 O at 0.98 Å
H ×4 at 0.5756 0.2764 0.3039; neighbours 1 O at 1.00 Å
S ×4 at 0.7968 0.4069 0.3741; neighbours 4 O at 1.45–1.54 Å
S ×4 at 0.7618 0.6463 0.0525; neighbours 4 O at 1.44–1.55 Å
O ×4 at 0.9829 0.6574 0.1581; neighbours 1 S at 1.45 Å, 1 Cd at 2.26 Å
O ×4 at 0.9459 0.9177 0.1699; neighbours 1 S at 1.45 Å, 1 Cd at 2.24 Å
O ×4 at 0.7854 0.1410 0.0285; neighbours 1 S at 1.46 Å, 1 Cd at 2.34 Å
O ×4 at 0.7777 0.7684 0.4270; neighbours 1 H at 0.98 Å, 1 S at 1.55 Å
O ×4 at 0.7455 0.9526 0.4768; neighbours 1 S at 1.44 Å, 1 Cd at 2.26 Å
O ×4 at 0.6682 0.3328 0.2535; neighbours 1 H at 1.00 Å, 1 S at 1.54 Å
O ×4 at 0.6598 0.5034 0.3618; neighbours 1 S at 1.45 Å, 1 Cd at 2.24 Å
O ×4 at 0.5276 0.6687 0.1281; neighbours 1 S at 1.47 Å, 1 Cd at 2.30 Å
Volume 147.8 Å³ per formula unit, formation energy -18.90 eV per formula unit

---

Cd2H2SO6
Space group C2/c (No. 15), 44 atoms in the conventional cell
Cell: a = 11.522 Å, b = 7.683 Å, c = 6.447 Å, β = 116.78 °
Cd ×8 at 0.7513 0.0970 0.8146; neighbours 6 O at 2.19–2.40 Å
H ×8 at 0.4106 0.3602 0.8083; neighbours 1 O at 0.97 Å
S ×4 at 0.5000 0.8138 0.7500; neighbours 4 O at 1.47–1.48 Å
O ×8 at 0.3905 0.9258 0.5934; neighbours 1 S at 1.48 Å, 2 Cd at 2.37–2.40 Å
O ×8 at 0.4577 0.7058 0.8913; neighbours 1 S at 1.47 Å, 1 Cd at 2.35 Å
O ×8 at 0.8188 0.8665 0.7010; neighbours 1 H at 0.97 Å, 3 Cd at 2.19–2.27 Å
Volume 127.4 Å³ per formula unit, formation energy -16.32 eV per formula unit